Crystal structure (calculated, ±5 kJ/mol per atom)

RbMg6La
Space group Pm (No. 6), 16 atoms in the conventional cell
Cell: a = 7.165 Å, b = 5.368 Å, c = 12.408 Å, β = 90.11 °
Rb ×1; neighbours 12 Mg at 3.54–3.62 Å, 6 La at 4.86–5.00 Å, 2 Rb at 5.37 Å
Rb ×1; neighbours 12 Mg at 3.54–3.61 Å, 6 La at 4.88–4.98 Å, 2 Rb at 5.37 Å
La ×1; neighbours 12 Mg at 3.41–3.62 Å, 6 Rb at 4.88–4.98 Å
La ×1; neighbours 12 Mg at 3.41–3.63 Å, 6 Rb at 4.86–5.00 Å
Mg ×1; neighbours 6 Mg at 3.14–3.32 Å, 2 Rb at 3.54 Å, 2 La at 3.60 Å
Mg ×1; neighbours 6 Mg at 3.14–3.31 Å, 2 Rb at 3.56 Å, 2 La at 3.58 Å
Mg ×1; neighbours 6 Mg at 3.14–3.33 Å, 2 Rb at 3.55 Å, 2 La at 3.56–3.63 Å
Mg ×1; neighbours 6 Mg at 3.29–3.51 Å, 2 La at 3.41 Å, 2 Rb at 3.59–3.61 Å
Mg ×1; neighbours 6 Mg at 3.28–3.51 Å, 2 La at 3.42 Å, 2 Rb at 3.56–3.57 Å
Mg ×1; neighbours 6 Mg at 3.30–3.51 Å, 2 La at 3.42 Å, 2 Rb at 3.58 Å
Mg ×1; neighbours 6 Mg at 3.13–3.31 Å, 2 Rb at 3.56 Å, 2 La at 3.57 Å
Mg ×1; neighbours 6 Mg at 3.14–3.32 Å, 2 Rb at 3.54 Å, 2 La at 3.61 Å
Mg ×1; neighbours 6 Mg at 3.13–3.32 Å, 2 Rb at 3.55 Å, 2 La at 3.56–3.62 Å
Mg ×1; neighbours 6 Mg at 3.28–3.50 Å, 2 La at 3.42 Å, 2 Rb at 3.55–3.57 Å
Mg ×1; neighbours 6 Mg at 3.28–3.51 Å, 2 La at 3.41 Å, 2 Rb at 3.60–3.62 Å
Mg ×1; neighbours 6 Mg at 3.29–3.50 Å, 2 La at 3.42 Å, 2 Rb at 3.58 Å
Volume 238.6 Å³ per formula unit, formation energy 83 kJ/mol

---

Crystal structures (±0.05 eV per atom)

### Sn2W3Cl14
Space group P6_3 (No. 173), 38 atoms in the conventional cell
Cell: a = 9.523 Å, c = 11.817 Å
Sn ×2 at 0.6667 0.3333 0.7992; neighbours 6 Cl at 2.68–2.99 Å
Sn ×2 at 0.0000 0.0000 0.7576; neighbours 4 Cl at 2.39–2.94 Å
W ×6 at 0.4060 0.5512 0.8401; neighbours 6 Cl at 2.39–2.47 Å, 2 W at 2.71 Å
Cl ×2 at 0.3333 0.6667 0.6874; neighbours 3 W at 2.39 Å
Cl ×6 at 0.1940 0.4406 0.9786; neighbours 2 W at 2.39 Å
Cl ×6 at 0.2904 0.3175 0.7204; neighbours 1 W at 2.39 Å, 1 Sn at 2.94 Å
Cl ×6 at 0.4920 0.3886 0.9526; neighbours 1 W at 2.47 Å, 1 Sn at 2.68 Å
Cl ×6 at 0.6497 0.6285 0.7370; neighbours 1 W at 2.39 Å, 1 Sn at 2.99 Å
Cl ×2 at 0.0000 0.0000 0.5552; neighbours 1 Sn at 2.39 Å
Volume 464.0 Å³ per formula unit, formation energy -19.57 eV per formula unit

---

### Al2Se3O12
Space group Cc (No. 9), 68 atoms in the conventional cell
Cell: a = 14.239 Å, b = 13.566 Å, c = 5.534 Å, β = 112.70 °
Al ×4 at 0.2643 0.0008 0.8046; neighbours 6 O at 1.86–1.95 Å
Al ×4 at 0.8046 0.0515 0.6003; neighbours 4 O at 1.73–1.85 Å
Se ×4 at 0.6950 0.1571 0.9587; neighbours 3 O at 1.59–2.02 Å
Se ×4 at 0.6025 0.6404 0.8956; neighbours 3 O at 1.60–1.84 Å
Se ×4 at 0.3686 0.1393 0.6529; neighbours 3 O at 1.67–1.74 Å
O ×4 at 0.3677 0.0107 0.6568; neighbours 1 Se at 1.74 Å, 2 Al at 1.94 Å
O ×4 at 0.9350 0.0321 0.7304; neighbours 1 O at 1.45 Å, 1 Al at 1.73 Å
O ×4 at 0.2894 0.1382 0.3373; neighbours 1 Se at 1.67 Å, 1 Al at 1.92 Å
O ×4 at 0.7657 0.8574 0.2728; neighbours 1 Se at 1.71 Å, 1 Al at 1.78 Å
O ×4 at 0.7653 0.9436 0.7398; neighbours 2 Al at 1.84 Å, 1 Se at 2.02 Å
O ×4 at 0.2854 0.1401 0.8025; neighbours 1 Se at 1.69 Å, 1 Al at 1.91 Å
O ×4 at 0.4893 0.1647 0.2558; neighbours 1 O at 1.21 Å
O ×4 at 0.5915 0.0990 0.8105; neighbours 1 Se at 1.59 Å
O ×4 at 0.4893 0.3982 0.1337; neighbours 1 O at 1.45 Å, 1 Se at 1.78 Å
O ×4 at 0.5582 0.1082 0.2835; neighbours 1 O at 1.21 Å
O ×4 at 0.5724 0.6585 0.1431; neighbours 1 Se at 1.60 Å
O ×4 at 0.1720 0.9770 0.4648; neighbours 1 Se at 1.84 Å, 2 Al at 1.86 Å
Volume 246.6 Å³ per formula unit, formation energy -21.13 eV per formula unit

---

### LiTiP2O7
Space group P2_1/c (No. 14), 44 atoms in the conventional cell
Cell: a = 5.131 Å, b = 8.074 Å, c = 13.749 Å, β = 107.52 °
Li ×4 at 0.4209 0.2523 0.2250; neighbours 4 O at 1.92–2.13 Å
Ti ×4 at 0.8361 0.1515 0.6225; neighbours 6 O at 1.99–2.19 Å
P ×4 at 0.2120 0.2899 0.9752; neighbours 4 O at 1.50–1.60 Å
P ×4 at 0.0302 0.0424 0.8138; neighbours 4 O at 1.51–1.58 Å
O ×4 at 0.1967 0.4438 0.2392; neighbours 1 P at 1.52 Å, 1 Li at 1.97 Å, 1 Ti at 2.19 Å
O ×4 at 0.7726 0.1430 0.7662; neighbours 1 P at 1.52 Å, 1 Li at 1.92 Å, 1 Ti at 2.10 Å
O ×4 at 0.0594 0.6822 0.0066; neighbours 1 P at 1.50 Å, 1 Ti at 2.02 Å
O ×4 at 0.7230 0.9164 0.5957; neighbours 1 P at 1.52 Å, 1 Ti at 1.99 Å
O ×4 at 0.9635 0.8658 0.8345; neighbours 1 P at 1.51 Å, 1 Ti at 2.01 Å, 1 Li at 2.12 Å
O ×4 at 0.5547 0.7693 0.4262; neighbours 1 P at 1.52 Å, 1 Ti at 2.02 Å, 1 Li at 2.13 Å
O ×4 at 0.2000 0.1133 0.9212; neighbours 2 P at 1.58–1.60 Å
Volume 135.8 Å³ per formula unit, formation energy -29.65 eV per formula unit

---

### Na2FePO5
Space group Pbcn (No. 60), 72 atoms in the conventional cell
Cell: a = 5.215 Å, b = 13.774 Å, c = 11.692 Å
Na ×8 at 0.7566 0.2457 0.6744; neighbours 7 O at 2.33–2.84 Å
Na ×8 at 0.7431 0.1228 0.9189; neighbours 7 O at 2.27–2.73 Å
Fe ×8 at 0.7268 0.0253 0.6838; neighbours 6 O at 1.82–2.18 Å
P ×8 at 0.7012 0.3823 0.9113; neighbours 4 O at 1.52–1.56 Å
O ×8 at 0.8619 0.4599 0.8487; neighbours 1 P at 1.54 Å, 2 Fe at 2.14–2.18 Å, 1 Na at 2.45 Å
O ×8 at 0.7709 0.2817 0.8691; neighbours 1 P at 1.52 Å, 4 Na at 2.27–2.84 Å
O ×8 at 0.5884 0.4040 0.6095; neighbours 1 P at 1.56 Å, 1 Fe at 2.12 Å, 2 Na at 2.42–2.47 Å
O ×8 at 0.7422 0.1100 0.5404; neighbours 1 P at 1.54 Å, 1 Fe at 2.04 Å, 3 Na at 2.44–2.73 Å
O ×4 at 0.5000 0.1166 0.7500; neighbours 2 Fe at 1.89 Å, 4 Na at 2.35–2.40 Å
O ×4 at 0.0000 0.0856 0.7500; neighbours 2 Fe at 1.82 Å, 4 Na at 2.44–2.69 Å
Volume 105.0 Å³ per formula unit, formation energy -20.52 eV per formula unit

---

### RbBaMg14
Space group P-6m2 (No. 187), 16 atoms in the conventional cell
Cell: a = 6.932 Å, c = 10.586 Å
Rb ×1 at 0.0000 0.0000 0.0000; neighbours 12 Mg at 3.44–3.47 Å, 2 Ba at 5.29 Å
Ba ×1 at 0.0000 0.0000 0.5000; neighbours 12 Mg at 3.43–3.47 Å, 2 Rb at 5.29 Å
Mg ×3 at 0.0086 0.5043 0.0000; neighbours 8 Mg at 3.25–3.38 Å, 2 Rb at 3.47 Å
Mg ×3 at 0.0165 0.5082 0.5000; neighbours 8 Mg at 3.23–3.35 Å, 2 Ba at 3.47 Å
Mg ×6 at 0.1822 0.8178 0.2505; neighbours 8 Mg at 3.14–3.47 Å, 1 Ba at 3.43 Å, 1 Rb at 3.44 Å
Mg ×2 at 0.6667 0.3333 0.2538; neighbours 12 Mg at 3.35–3.47 Å
Volume 440.6 Å³ per formula unit, formation energy 2.56 eV per formula unit

---

### PrFe2Al8
Space group Pbam (No. 55), 44 atoms in the conventional cell
Cell: a = 12.439 Å, b = 14.362 Å, c = 4.015 Å
Pr ×4 at 0.3399 0.1813 0.0000; neighbours 15 Al at 3.14–3.93 Å, 5 Fe at 3.96–4.06 Å, 2 Pr at 4.01 Å
Al ×2 at 0.0000 0.5000 0.0000; neighbours 2 Fe at 2.33 Å, 8 Al at 2.78–2.90 Å, 2 Pr at 3.28 Å
Al ×2 at 0.0000 0.0000 0.5000; neighbours 4 Fe at 2.44 Å, 8 Al at 2.63–2.92 Å
Al ×4 at 0.2353 0.3281 0.5000; neighbours 2 Fe at 2.51 Å, 7 Al at 2.67–2.99 Å, 2 Pr at 3.19 Å
Al ×4 at 0.4526 0.3205 0.5000; neighbours 2 Fe at 2.58 Å, 6 Al at 2.64–2.86 Å, 2 Pr at 3.16 Å
Al ×4 at 0.1589 0.1208 0.5000; neighbours 2 Fe at 2.56 Å, 5 Al at 2.63–2.82 Å, 2 Pr at 3.14 Å
Al ×4 at 0.3374 0.4545 0.0000; neighbours 3 Fe at 2.45–2.55 Å, 6 Al at 2.92–3.01 Å, 2 Pr at 3.92 Å
Al ×4 at 0.0945 0.2469 0.0000; neighbours 2 Fe at 2.34 Å, 8 Al at 2.79–2.91 Å, 2 Pr at 3.20–3.33 Å
Al ×4 at 0.3324 0.0077 0.5000; neighbours 2 Fe at 2.52 Å, 8 Al at 2.67–3.01 Å, 2 Pr at 3.20 Å
Al ×4 at 0.0261 0.3682 0.5000; neighbours 2 Fe at 2.58 Å, 8 Al at 2.67–3.00 Å, 2 Pr at 3.15 Å
Fe ×4 at 0.1502 0.4026 0.0000; neighbours 9 Al at 2.33–2.58 Å, 3 Pr at 3.96–4.04 Å
Fe ×4 at 0.0351 0.0923 0.0000; neighbours 9 Al at 2.34–2.58 Å, 1 Fe at 2.79 Å, 2 Pr at 4.00–4.06 Å
Volume 179.3 Å³ per formula unit, formation energy -4.42 eV per formula unit